Crystal structures (calculated, ±1.2 kcal/mol per atom)

Li2TiB2O6
Space group P-1 (No. 2), 22 atoms in the conventional cell
Cell: a = 4.955 Å, b = 6.612 Å, c = 7.860 Å, α = 71.06 °, β = 88.27 °, γ = 88.50 °
Li ×2 at 0.1790 0.0754 0.1103; neighbours 4 O at 1.91–2.05 Å
Li ×2 at 0.3887 0.2178 0.4085; neighbours 4 O at 1.86–2.12 Å
Ti ×2 at 0.1124 0.4028 0.7578; neighbours 5 O at 1.80–2.06 Å
B ×2 at 0.1463 0.8065 0.4564; neighbours 3 O at 1.31–1.43 Å
B ×2 at 0.3344 0.6568 0.1110; neighbours 3 O at 1.37–1.38 Å
O ×2 at 0.0995 0.2580 0.6007; neighbours 1 B at 1.43 Å, 1 Ti at 1.80 Å, 1 Li at 2.12 Å
O ×2 at 0.2342 0.4683 0.2289; neighbours 1 B at 1.38 Å, 1 Ti at 1.91 Å, 1 Li at 1.95 Å
O ×2 at 0.1294 0.8017 0.0474; neighbours 1 B at 1.37 Å, 2 Li at 1.98–2.05 Å, 1 Ti at 2.06 Å
O ×2 at 0.2457 0.6666 0.6162; neighbours 1 B at 1.39 Å, 1 Ti at 1.86 Å, 1 Li at 1.96 Å
O ×2 at 0.2731 0.9783 0.3577; neighbours 1 B at 1.31 Å, 2 Li at 1.86–1.91 Å
O ×2 at 0.3961 0.3047 0.9203; neighbours 1 B at 1.37 Å, 1 Ti at 1.88 Å, 1 Li at 2.05 Å
Volume 121.7 Å³ per formula unit, formation energy -692 kcal/mol

TmNi4As2
Space group P4_2/mnm (No. 136), 14 atoms in the conventional cell
Cell: a = 7.180 Å, c = 3.727 Å
Tm ×2 at 0.5000 0.5000 0.0000; neighbours 6 As at 2.87–2.89 Å, 12 Ni at 3.16 Å, 2 Tm at 3.73 Å
Ni ×8 at 0.5880 0.1553 0.5000; neighbours 3 As at 2.37 Å, 6 Ni at 2.56–2.61 Å, 3 Tm at 3.16 Å
As ×4 at 0.7177 0.7177 0.5000; neighbours 6 Ni at 2.37 Å, 3 Tm at 2.87–2.89 Å
Volume 96.0 Å³ per formula unit, formation energy -116 kcal/mol

CsRb2ErCl6
Space group Fm-3m (No. 225), 40 atoms in the conventional cell
Cell: a = 11.543 Å
Cs ×4 at 0.5000 0.0000 0.0000; neighbours 6 Cl at 3.18 Å
Rb ×8 at 0.7500 0.2500 0.2500; neighbours 12 Cl at 4.09 Å
Er ×4 at 0.5000 0.5000 0.0000; neighbours 6 Cl at 2.59 Å
Cl ×24 at 0.2245 0.5000 0.5000; neighbours 1 Er at 2.59 Å, 1 Cs at 3.18 Å, 4 Rb at 4.09 Å
Volume 384.5 Å³ per formula unit, formation energy -546 kcal/mol